Median bond lengths in relaxed crystals (calculated, from a machine-learned potential)

| bond | neighbours | average length, median (Å) | average length, middle 80% (Å) | crystals | example |
| --- | --- | --- | --- | --- | --- |
| Cu(II)–F | 4 | 1.90 | 1.89–1.92 | 18 | Sr2CuF6 |
| Cu(II)–F | 5 | 2.00 | 1.94–2.01 | 7 | Ba2Cu2YF11 |
| Cu(II)–F | 6 | 2.01 | 1.97–2.05 | 21 | Ba2CuF6 |

---

Relaxed crystal structures (±3 kJ/mol per atom)

MgCuF5
Space group P2_1/c (No. 14), 28 atoms in the conventional cell
Cell: a = 4.961 Å, b = 9.434 Å, c = 7.083 Å, β = 109.35 °
Mg ×4; neighbours 6 F at 1.91–2.28 Å
Cu ×4; neighbours 6 F at 1.82–1.89 Å
F ×4; neighbours 1 Cu at 1.88 Å, 1 Mg at 1.99 Å
F ×4; neighbours 1 Cu at 1.87 Å, 2 Mg at 2.01–2.13 Å
F ×4; neighbours 1 Cu at 1.82 Å, 1 Mg at 1.93 Å
F ×4; neighbours 1 Cu at 1.84 Å, 1 Mg at 1.91 Å
F ×4; neighbours 2 Cu at 1.88 Å, 1 Mg at 2.28 Å
Volume 78.2 Å³ per formula unit, formation energy -1624 kJ/mol

MgCu2Nb2O6F2
Space group P1 (No. 1), 13 atoms in the conventional cell
Cell: a = 3.795 Å, b = 6.458 Å, c = 7.237 Å, α = 72.05 °, β = 89.29 °, γ = 86.67 °
Mg ×1; neighbours 1 F at 1.90 Å, 4 O at 2.01–2.45 Å
Nb ×1; neighbours 5 O at 1.76–2.33 Å, 1 F at 2.06 Å, 1 Cu at 2.78 Å
Nb ×1; neighbours 5 O at 1.77–2.38 Å, 1 F at 1.99 Å
Cu ×1; neighbours 2 O at 1.87–1.94 Å, 1 F at 2.29 Å
Cu ×1; neighbours 2 O at 1.82–1.92 Å, 1 Nb at 2.78 Å
O ×1; neighbours 3 Nb at 1.96–2.38 Å
O ×1; neighbours 3 Nb at 1.96–2.33 Å, 1 Mg at 2.45 Å
O ×1; neighbours 1 Nb at 1.90 Å, 2 Mg at 2.01–2.05 Å
O ×1; neighbours 1 Nb at 1.77 Å, 1 Cu at 1.82 Å
O ×1; neighbours 2 Cu at 1.92 Å, 1 Nb at 1.99 Å, 1 Mg at 2.10 Å
O ×1; neighbours 1 Nb at 1.76 Å, 1 Cu at 1.87 Å
F ×1; neighbours 1 Nb at 1.99 Å, 1 Cu at 2.29 Å
F ×1; neighbours 1 Mg at 1.90 Å, 1 Nb at 2.06 Å
Volume 168.5 Å³ per formula unit, formation energy -2971 kJ/mol

MgCu6O4F4
Space group P1 (No. 1), 15 atoms in the conventional cell
Cell: a = 5.216 Å, b = 5.275 Å, c = 6.198 Å, α = 90.48 °, β = 91.45 °, γ = 100.72 °
Mg ×1; neighbours 3 F at 1.96–1.98 Å, 2 O at 2.07–2.13 Å
Cu ×1; neighbours 2 O at 1.88–1.98 Å
Cu ×1; neighbours 2 O at 1.84–1.92 Å
Cu ×1; neighbours 3 O at 1.94–2.06 Å, 2 F at 1.99–2.19 Å
Cu ×1; neighbours 3 O at 1.91–1.97 Å, 2 F at 2.10–2.35 Å
Cu ×1; neighbours 3 O at 1.93–1.99 Å, 3 F at 2.11–2.36 Å
Cu ×1; neighbours 3 O at 1.90–2.06 Å, 1 F at 1.93 Å
O ×1; neighbours 4 Cu at 1.95–2.06 Å, 1 Mg at 2.13 Å
O ×1; neighbours 4 Cu at 1.84–1.94 Å
O ×1; neighbours 4 Cu at 1.92–2.06 Å, 1 Mg at 2.07 Å
O ×1; neighbours 4 Cu at 1.88–1.97 Å
F ×1; neighbours 1 Mg at 1.96 Å, 2 Cu at 2.10–2.31 Å
F ×1; neighbours 2 Cu at 1.93–2.19 Å
F ×1; neighbours 1 Mg at 1.98 Å, 2 Cu at 1.99–2.36 Å
F ×1; neighbours 1 Mg at 1.96 Å, 2 Cu at 2.11–2.35 Å
Volume 167.5 Å³ per formula unit, formation energy -2035 kJ/mol

MgCu4O2F4
Space group C2 (No. 5), 22 atoms in the conventional cell
Cell: a = 8.101 Å, b = 9.629 Å, c = 5.216 Å, β = 128.38 °
Mg ×2; neighbours 4 F at 1.84–1.88 Å
Cu ×4; neighbours 2 O at 1.86 Å
Cu ×4; neighbours 2 F at 1.91 Å, 2 O at 1.92 Å
O ×2; neighbours 4 Cu at 1.86–1.92 Å
O ×2; neighbours 4 Cu at 1.86–1.93 Å
F ×4; neighbours 1 Mg at 1.84 Å, 1 Cu at 1.91 Å
F ×4; neighbours 1 Mg at 1.88 Å, 1 Cu at 1.92 Å
Volume 159.5 Å³ per formula unit, formation energy -1804 kJ/mol

MgCu6OF11
Space group P1 (No. 1), 19 atoms in the conventional cell
Cell: a = 4.870 Å, b = 6.143 Å, c = 7.621 Å, α = 99.81 °, β = 91.13 °, γ = 91.21 °
Mg ×1; neighbours 1 O at 1.96 Å, 5 F at 1.99–2.08 Å
Cu ×1; neighbours 5 F at 1.91–2.27 Å
Cu ×1; neighbours 1 O at 1.88 Å, 3 F at 1.91–1.99 Å
Cu ×1; neighbours 1 O at 1.82 Å, 2 F at 1.90–2.34 Å
Cu ×1; neighbours 1 O at 1.86 Å, 4 F at 1.92–2.30 Å
Cu ×1; neighbours 4 F at 1.89–1.94 Å
Cu ×1; neighbours 4 F at 1.91–1.93 Å
O ×1; neighbours 3 Cu at 1.82–1.88 Å, 1 Mg at 1.96 Å
F ×1; neighbours 2 Cu at 1.91–2.34 Å, 1 Mg at 2.00 Å
F ×1; neighbours 2 Cu at 1.92–2.30 Å, 1 Mg at 1.99 Å
F ×1; neighbours 3 Cu at 1.90–2.04 Å
F ×1; neighbours 2 Cu at 1.92–1.94 Å, 1 Mg at 2.02 Å
F ×1; neighbours 1 Cu at 1.91 Å, 1 Mg at 2.08 Å
F ×1; neighbours 1 Cu at 1.90 Å, 1 Mg at 1.99 Å
F ×1; neighbours 2 Cu at 1.93–1.94 Å
F ×1; neighbours 2 Cu at 1.91–1.93 Å
F ×1; neighbours 3 Cu at 1.89–2.27 Å
F ×1; neighbours 2 Cu at 1.91–1.94 Å
F ×1; neighbours 2 Cu at 1.92–1.97 Å
Volume 224.6 Å³ per formula unit, formation energy -3550 kJ/mol

MgCu6OF11
Space group P1 (No. 1), 19 atoms in the conventional cell
Cell: a = 5.098 Å, b = 5.592 Å, c = 7.904 Å, α = 91.17 °, β = 98.54 °, γ = 98.67 °
Mg ×1; neighbours 6 F at 1.88–2.27 Å
Cu ×1; neighbours 4 F at 1.91–2.19 Å, 1 O at 1.93 Å
Cu ×1; neighbours 4 F at 1.91–2.33 Å, 1 O at 1.92 Å
Cu ×1; neighbours 3 F at 1.91–1.93 Å, 1 O at 1.91 Å
Cu ×1; neighbours 1 O at 1.92 Å, 4 F at 1.93–2.20 Å
Cu ×1; neighbours 3 F at 1.91–2.36 Å
Cu ×1; neighbours 5 F at 1.86–2.24 Å
O ×1; neighbours 4 Cu at 1.91–1.93 Å
F ×1; neighbours 1 Cu at 1.91 Å, 1 Mg at 1.98 Å
F ×1; neighbours 2 Cu at 1.91 Å
F ×1; neighbours 2 Cu at 1.97–2.19 Å, 1 Mg at 2.27 Å
F ×1; neighbours 3 Cu at 1.93–1.95 Å
F ×1; neighbours 3 Cu at 1.91–2.24 Å
F ×1; neighbours 2 Cu at 1.91–1.92 Å, 1 Mg at 2.14 Å
F ×1; neighbours 3 Cu at 1.89–2.36 Å
F ×1; neighbours 2 Cu at 1.94–1.98 Å, 1 Mg at 2.06 Å
F ×1; neighbours 1 Mg at 1.91 Å, 2 Cu at 1.92–2.33 Å
F ×1; neighbours 1 Cu at 1.86 Å, 1 Mg at 1.88 Å
F ×1; neighbours 2 Cu at 1.92–1.94 Å
Volume 220.1 Å³ per formula unit, formation energy -3531 kJ/mol

---

Relaxed crystal structures (±0.03 eV per atom)

### Rb2TlCuF6
Space group Fm-3m (No. 225), 40 atoms in the conventional cell
Cell: a = 8.614 Å
Rb ×8; neighbours 12 F at 3.05 Å
Tl ×4; neighbours 6 F at 2.29 Å
Cu ×4; neighbours 6 F at 2.02 Å
F ×24; neighbours 1 Cu at 2.02 Å, 1 Tl at 2.29 Å, 4 Rb at 3.05 Å
Volume 159.8 Å³ per formula unit, formation energy -22.69 eV per formula unit
Same arrangement of atoms: Ba2SmCrO6, Rb2HgInI6, Rb2YInI6, Na2AgAlBr6

### RbCuVF6
Space group Pnma (No. 62), 36 atoms in the conventional cell
Cell: a = 6.800 Å, b = 7.437 Å, c = 10.001 Å
Rb ×4; neighbours 11 F at 2.95–3.52 Å
V ×4; neighbours 6 F at 1.90–1.97 Å
Cu ×4; neighbours 6 F at 1.87–2.14 Å
F ×8; neighbours 1 V at 1.90 Å, 1 Cu at 2.14 Å, 2 Rb at 2.95–2.99 Å
F ×4; neighbours 2 V at 1.97 Å, 2 Rb at 3.00–3.52 Å
F ×8; neighbours 1 V at 1.91 Å, 1 Cu at 2.08 Å, 2 Rb at 2.96–3.20 Å
F ×4; neighbours 2 Cu at 1.87 Å, 1 Rb at 2.97 Å
Volume 126.5 Å³ per formula unit, formation energy -24.91 eV per formula unit

### Rb2CuYF6
Space group Fm-3m (No. 225), 40 atoms in the conventional cell
Cell: a = 8.764 Å
Rb ×8; neighbours 12 F at 3.10 Å
Y ×4; neighbours 6 F at 2.15 Å
Cu ×4; neighbours 6 F at 2.23 Å
F ×24; neighbours 1 Y at 2.15 Å, 1 Cu at 2.23 Å, 4 Rb at 3.10 Å
Volume 168.3 Å³ per formula unit, formation energy -31.94 eV per formula unit
Same arrangement of atoms: Ba2LuIrO6, K2NaAlCl6, Sr2TbNbO6, Cs2HgBiBr6

### Sr2CuS2F
Space group C2/m (No. 12), 12 atoms in the conventional cell
Cell: a = 5.868 Å, b = 5.869 Å, c = 9.792 Å, β = 90.80 °
Sr ×4; neighbours 1 F at 2.25 Å, 4 S at 2.98 Å
Cu ×2; neighbours 2 S at 2.14 Å
S ×4; neighbours 1 Cu at 2.14 Å, 4 Sr at 2.98 Å
F ×2; neighbours 2 Sr at 2.25 Å
Volume 168.6 Å³ per formula unit, formation energy -13.14 eV per formula unit

### Cu3SbF12
Space group I4/mmm (No. 139), 32 atoms in the conventional cell
Cell: a = 7.843 Å, c = 7.565 Å
Cu ×4; neighbours 6 F at 1.89–2.08 Å
Cu ×2; neighbours 6 F at 1.88–1.91 Å
Sb ×2; neighbours 6 F at 1.84–1.87 Å
F ×8; neighbours 2 Cu at 1.88–2.04 Å
F ×8; neighbours 1 Sb at 1.84 Å, 1 Cu at 2.08 Å
F ×4; neighbours 1 Sb at 1.87 Å, 1 Cu at 1.91 Å
F ×4; neighbours 2 Cu at 1.89 Å
Volume 232.7 Å³ per formula unit, formation energy -29.55 eV per formula unit
Same arrangement of atoms: Cu3AsF12, Cu3PF12

### CuXe2Sb2F16
Space group P2_1/c (No. 14), 42 atoms in the conventional cell
Cell: a = 5.534 Å, b = 14.441 Å, c = 9.125 Å, β = 92.55 °
Cu ×2; neighbours 6 F at 1.86–2.21 Å
Sb ×4; neighbours 6 F at 1.86–1.93 Å
Xe ×4; neighbours 2 F at 1.92–2.13 Å
F ×4; neighbours 1 Xe at 1.92 Å
F ×4; neighbours 1 Sb at 1.93 Å, 1 Cu at 2.00 Å
F ×4; neighbours 1 Sb at 1.86 Å
F ×4; neighbours 1 Sb at 1.86 Å
F ×4; neighbours 1 Cu at 1.86 Å, 1 Xe at 2.13 Å
F ×4; neighbours 1 Sb at 1.86 Å
F ×4; neighbours 1 Sb at 1.90 Å, 1 Cu at 2.21 Å
F ×4; neighbours 1 Sb at 1.87 Å
Volume 364.3 Å³ per formula unit, formation energy -37.88 eV per formula unit

### CuXe6Sb2F24
Space group P-1 (No. 2), 33 atoms in the conventional cell
Cell: a = 9.273 Å, b = 9.303 Å, c = 9.449 Å, α = 63.76 °, β = 64.61 °, γ = 63.56 °
Cu ×1; neighbours 6 F at 1.92–2.16 Å
Sb ×2; neighbours 6 F at 1.88 Å
Xe ×2; neighbours 2 F at 1.93–2.12 Å
Xe ×2; neighbours 2 F at 1.96–2.05 Å
Xe ×2; neighbours 2 F at 1.93–2.12 Å
F ×2; neighbours 1 Sb at 1.88 Å
F ×2; neighbours 1 Sb at 1.88 Å
F ×2; neighbours 1 Cu at 1.92 Å, 1 Xe at 2.12 Å
F ×2; neighbours 1 Sb at 1.88 Å
F ×2; neighbours 1 Xe at 1.93 Å
F ×2; neighbours 1 Xe at 2.05 Å, 1 Cu at 2.16 Å
F ×2; neighbours 1 Cu at 1.92 Å, 1 Xe at 2.12 Å
F ×2; neighbours 1 Xe at 1.96 Å
F ×2; neighbours 1 Xe at 1.93 Å
F ×2; neighbours 1 Sb at 1.89 Å
F ×2; neighbours 1 Sb at 1.88 Å
F ×2; neighbours 1 Sb at 1.88 Å
Volume 626.8 Å³ per formula unit, formation energy -44.14 eV per formula unit

### CuSmSeF
Space group P4/nmm (No. 129), 8 atoms in the conventional cell
Cell: a = 4.025 Å, c = 8.749 Å
Sm ×2; neighbours 4 F at 2.48 Å, 4 Se at 3.18 Å
Cu ×2; neighbours 4 Se at 2.52 Å
Se ×2; neighbours 4 Cu at 2.52 Å, 4 Sm at 3.18 Å
F ×2; neighbours 4 Sm at 2.48 Å
Volume 70.9 Å³ per formula unit, formation energy -8.95 eV per formula unit
Same arrangement of atoms: CuPrSO, AgBaSeF, CuCeSO, CuNdSO

---

Median bond lengths in relaxed crystals

{"bond": "Cu(III)–F", "neighbours": "6", "average length, median (Å)": "1.87", "average length, middle 80% (Å)": "1.86–1.88", "crystals": "36", "example": "Li5CuF8"}
{"bond": "Ag(III)–F", "neighbours": "6", "average length, median (Å)": "2.04", "average length, middle 80% (Å)": "2.03–2.05", "crystals": "7", "example": "AgCaF5"}
{"bond": "Au(III)–F", "neighbours": "6", "average length, median (Å)": "2.09", "average length, middle 80% (Å)": "2.08–2.10", "crystals": "21", "example": "K2LiAuF6"}

---

Crystal structures of Li3Cu2F8 (±2 kcal/mol)

A) Pc, 141.6 Å³ per formula unit, energy above the lowest 3.5 kcal/mol
   Li: 4 to 6 F at 1.81–2.22 Å
   Cu: 6 F at 1.84–2.18 Å
   F: 1 to 2 Li at 1.81–2.22 Å, 1 to 2 Cu at 1.84–2.18 Å

B) P1, 146.2 Å³ per formula unit, energy above the lowest 0.0 kcal/mol
   Li: 4 F at 1.78–1.93 Å
   Cu: 6 F at 1.84–2.31 Å
   F: 1 to 2 Cu at 1.84–2.31 Å, 0 to 3 Li at 1.78–1.93 Å

---

Mixtures of solids and their lowest-energy products at 0 K

CuF2 + RbF = RbCuF3   -58 ± 4 kJ/mol
SrCl2 + Tl: no products of lower energy found
PdO + Ta2O5: no products of lower energy found
Cr2O3 + Tl2O: no products of lower energy found
MoCl6 + AsCl3: no products of lower energy found
OsSe2 + 2 Pd = Os + 2 PdSe   -63 ± 18 kJ/mol
Pr2Se3 + SrSe = SrPr2Se4   -7 ± 20 kJ/mol
Al2S3 + Bi2S3: no products of lower energy found
FeF2 + Eu = Fe + EuF2   -491 ± 8 kJ/mol
12 ZnTe + 9 Dy = 4 Dy2Te3 + DyZn12   -2019 ± 120 kJ/mol